## Crystal structure (computed, ±0.03 eV per atom)

Rb2Mo3Se3O16
Space group P2_1/c (No. 14), 96 atoms in the conventional cell
Cell: a = 13.362 Å, b = 8.064 Å, c = 13.507 Å, β = 92.16 °
Rb ×4 at 0.5947 0.2282 0.8259
Rb ×4 at 0.8884 0.0148 0.3246
Mo ×4 at 0.6482 0.7834 0.8988
Mo ×4 at 0.8624 0.6990 0.0893
Mo ×4 at 0.8342 0.2918 0.0942
Se ×4 at 0.8539 0.9802 0.8226
Se ×4 at 0.6146 0.4916 0.0692
Se ×4 at 0.6690 0.9789 0.1208
O ×4 at 0.5343 0.8478 0.8536
O ×4 at 0.6683 0.5940 0.8454
O ×4 at 0.7263 0.9325 0.8189
O ×4 at 0.5992 0.6959 0.0265
O ×4 at 0.6684 0.9919 0.9973
O ×4 at 0.8021 0.7345 0.9731
O ×4 at 0.9707 0.8039 0.0811
O ×4 at 0.9182 0.4840 0.0763
O ×4 at 0.7740 0.8664 0.1526
O ×4 at 0.8937 0.8346 0.7432
O ×4 at 0.7370 0.5086 0.1129
O ×4 at 0.9205 0.1403 0.1153
O ×4 at 0.7947 0.2658 0.9732
O ×4 at 0.7132 0.1726 0.1518
O ×4 at 0.8520 0.1528 0.7549
O ×4 at 0.5476 0.5003 0.1664
Volume 363.6 Å³ per formula unit, formation energy -40.06 eV per formula unit